Relaxed crystal structures (calculated, machine-learned potential, ±0.05 eV/atom)

### ZnCu2GeSe2S2
Space group Fmm2 (No. 42), 32 atoms in the conventional cell
Cell: a = 7.586 Å, b = 7.711 Å, c = 10.923 Å
Zn ×4 at 0.5000 0.0000 0.5092; neighbours 2 S at 2.37 Å, 2 Se at 2.45 Å
Cu ×8 at 0.2500 0.2500 0.7396; neighbours 2 S at 2.28 Å, 2 Se at 2.41 Å
Ge ×4 at 0.0000 0.0000 0.5042; neighbours 2 S at 2.25 Å, 2 Se at 2.35 Å
Se ×8 at 0.5000 0.2448 0.8756; neighbours 1 Ge at 2.35 Å, 2 Cu at 2.41 Å, 1 Zn at 2.45 Å
S ×8 at 0.2378 0.0000 0.6279; neighbours 1 Ge at 2.25 Å, 2 Cu at 2.28 Å, 1 Zn at 2.37 Å
Volume 159.7 Å³ per formula unit, formation energy -0.556 eV/atom

### Sm2Fe15Si2
Space group R-3m (No. 166), 57 atoms in the conventional cell
Cell: a = 8.443 Å, c = 12.559 Å
Sm ×6 at 0.3333 0.6667 0.3223; neighbours 18 Fe at 2.97–3.30 Å, 1 Si at 3.07 Å, 4 Sm at 3.91–4.88 Å
Fe ×9 at 0.8333 0.1667 0.1667; neighbours 8 Fe at 2.43–2.46 Å, 2 Si at 2.58 Å, 2 Sm at 3.30 Å
Fe ×18 at 0.9664 0.6330 0.3333; neighbours 9 Fe at 2.46–3.38 Å, 2 Si at 2.82 Å, 2 Sm at 2.97 Å
Fe ×18 at 0.1648 0.8352 0.1741; neighbours 8 Fe at 2.43–2.62 Å, 1 Si at 2.59 Å, 3 Sm at 3.09–3.22 Å
Si ×6 at 0.3333 0.6667 0.5669; neighbours 1 Si at 2.51 Å, 12 Fe at 2.58–2.82 Å, 1 Sm at 3.07 Å
Volume 258.5 Å³ per formula unit, formation energy -0.022 eV/atom

### Ba8Ta7O24
Space group P3m1 (No. 156), 39 atoms in the conventional cell
Cell: a = 5.821 Å, c = 18.920 Å
Ba ×1 at 0.3333 0.6667 0.2500; neighbours 12 O at 2.82–2.92 Å
Ba ×1 at 0.3333 0.6667 0.8521; neighbours 12 O at 2.74–3.42 Å
Ba ×1 at 0.0000 0.0000 0.9871; neighbours 12 O at 2.62–3.18 Å
Ba ×1 at 0.0000 0.0000 0.5016; neighbours 12 O at 2.78–2.91 Å
Ba ×1 at 0.3333 0.6667 0.6312; neighbours 12 O at 2.66–3.04 Å
Ba ×1 at 0.6667 0.3333 0.1339; neighbours 12 O at 2.81–2.91 Å
Ba ×1 at 0.6667 0.3333 0.7564; neighbours 12 O at 2.90–3.10 Å
Ba ×1 at 0.6667 0.3333 0.3654; neighbours 12 O at 2.77–3.01 Å
Ta ×1 at 0.3333 0.6667 0.0610; neighbours 6 O at 1.93–2.07 Å
Ta ×1 at 0.0000 0.0000 0.1843; neighbours 6 O at 2.03–2.07 Å, 1 Ta at 2.54 Å
Ta ×1 at 0.0000 0.0000 0.3186; neighbours 6 O at 2.04–2.07 Å, 1 Ta at 2.54 Å
Ta ×1 at 0.0000 0.0000 0.6942; neighbours 6 O at 1.85–2.23 Å
Ta ×1 at 0.3333 0.6667 0.4388; neighbours 6 O at 2.02–2.03 Å
Ta ×1 at 0.6667 0.3333 0.5618; neighbours 6 O at 1.97–2.06 Å
Ta ×1 at 0.6667 0.3333 0.9352; neighbours 6 O at 1.85–2.20 Å
O ×3 at 0.1638 0.8362 0.7387; neighbours 1 Ta at 1.85 Å, 4 Ba at 2.66–2.93 Å
O ×3 at 0.0026 0.5013 0.0097; neighbours 2 Ta at 1.93–2.20 Å, 4 Ba at 2.90–3.42 Å
O ×3 at 0.9973 0.4986 0.4980; neighbours 2 Ta at 2.03–2.06 Å, 4 Ba at 2.91–3.04 Å
O ×3 at 0.1714 0.8286 0.1282; neighbours 2 Ta at 2.03–2.07 Å, 4 Ba at 2.82–3.18 Å
O ×3 at 0.1699 0.8301 0.3774; neighbours 2 Ta at 2.02–2.04 Å, 4 Ba at 2.91 Å
O ×3 at 0.3235 0.1618 0.2513; neighbours 2 Ta at 2.07 Å, 4 Ba at 2.77–2.91 Å
O ×3 at 0.3373 0.1687 0.6180; neighbours 2 Ta at 1.97–2.23 Å, 4 Ba at 2.78–3.10 Å
O ×3 at 0.3522 0.1761 0.8849; neighbours 1 Ta at 1.85 Å, 4 Ba at 2.62–2.98 Å
Volume 555.2 Å³ per formula unit, formation energy -3.253 eV/atom

### Na2FeTiP3O12
Space group P2_13 (No. 198), 76 atoms in the conventional cell
Cell: a = 9.794 Å
Na ×4 at 0.3573 0.1427 0.8573; neighbours 6 O at 2.57–2.69 Å
Na ×4 at 0.0751 0.5751 0.9249; neighbours 3 O at 2.56 Å
Ti ×4 at 0.1096 0.3904 0.6096; neighbours 6 O at 1.89–1.98 Å
Fe ×4 at 0.8351 0.6649 0.3351; neighbours 6 O at 1.96–1.98 Å
P ×12 at 0.2078 0.8779 0.9787; neighbours 4 O at 1.51–1.55 Å
O ×12 at 0.9417 0.3284 0.5145; neighbours 1 P at 1.54 Å, 1 Ti at 1.98 Å, 1 Na at 2.56 Å
O ×12 at 0.8326 0.2497 0.9044; neighbours 1 P at 1.51 Å, 1 Fe at 1.96 Å, 1 Na at 2.57 Å
O ×12 at 0.7635 0.0434 0.2950; neighbours 1 P at 1.55 Å, 1 Ti at 1.89 Å
O ×12 at 0.5055 0.4387 0.7662; neighbours 1 P at 1.51 Å, 1 Fe at 1.98 Å, 1 Na at 2.69 Å
Volume 234.9 Å³ per formula unit, formation energy -2.553 eV/atom

### Mg2LaSm
Space group Fm-3m (No. 225), 16 atoms in the conventional cell
Cell: a = 7.782 Å
La ×4 at 0.5000 0.0000 0.0000; neighbours 8 Mg at 3.37 Å, 6 Sm at 3.89 Å
Sm ×4 at 0.5000 0.5000 0.0000; neighbours 8 Mg at 3.37 Å, 6 La at 3.89 Å
Mg ×8 at 0.7500 0.7500 0.2500; neighbours 4 La at 3.37 Å, 4 Sm at 3.37 Å
Volume 117.8 Å³ per formula unit, formation energy -0.115 eV/atom

### Ag4CuTeO6
Space group C2/c (No. 15), 48 atoms in the conventional cell
Cell: a = 11.239 Å, b = 9.660 Å, c = 5.688 Å, β = 99.52 °
Cu ×4 at 0.0000 0.0827 0.7500; neighbours 4 O at 1.96–1.99 Å
Ag ×4 at 0.0000 0.4272 0.7500; neighbours 6 O at 2.43–2.65 Å
Ag ×8 at 0.7635 0.5835 0.4717; neighbours 5 O at 2.27–2.75 Å
Ag ×4 at 0.7500 0.7500 0.0000; neighbours 4 O at 2.26–2.67 Å
Te ×4 at 0.0000 0.7762 0.7500; neighbours 6 O at 1.92–1.95 Å
O ×8 at 0.1131 0.3616 0.1815; neighbours 1 Te at 1.92 Å, 4 Ag at 2.26–2.65 Å
O ×8 at 0.3972 0.5735 0.3277; neighbours 1 Te at 1.95 Å, 1 Cu at 1.99 Å, 3 Ag at 2.27–2.75 Å
O ×8 at 0.0781 0.7769 0.0794; neighbours 1 Te at 1.93 Å, 1 Cu at 1.96 Å, 3 Ag at 2.43–2.64 Å
Volume 152.3 Å³ per formula unit, formation energy -0.639 eV/atom